Crystal structures (computed, ±0.7 kcal/mol per atom)

FeC5O5
Space group C2/c (No. 15), 44 atoms in the conventional cell
Cell: a = 11.516 Å, b = 6.722 Å, c = 9.100 Å, β = 107.93 °
Fe ×4 at 0.0000 0.1680 0.2500
C ×8 at 0.9145 0.3085 0.0821
C ×8 at 0.8684 0.1650 0.3199
C ×4 at 0.0000 0.8991 0.2500
O ×8 at 0.8605 0.3979 0.9762
O ×8 at 0.2862 0.6616 0.3642
O ×4 at 0.0000 0.7290 0.2500
Volume 167.5 Å³ per formula unit, formation energy -193 kcal/mol

Sr4Ti3Nb2O15
Space group R-3m (No. 166), 72 atoms in the conventional cell
Cell: a = 5.524 Å, c = 33.926 Å
Sr ×6 at 0.0000 0.0000 0.4011
Sr ×6 at 0.3333 0.6667 0.4679
Ti ×6 at 0.6667 0.3333 0.4334
Ti ×3 at 0.0000 0.0000 0.5000
Nb ×6 at 0.6667 0.3333 0.6332
O ×18 at 0.0066 0.5033 0.4023
O ×9 at 0.6667 0.8333 0.3333
O ×18 at 0.3333 0.1667 0.4669
Volume 298.8 Å³ per formula unit, formation energy -1830 kcal/mol

Crystal structures (±1.2 kcal/mol per atom)

### LiMg14Mo
Space group P4/mmm (No. 123), 16 atoms in the conventional cell
Cell: a = 6.148 Å, c = 8.978 Å
Li ×1 at 0.0000 0.0000 0.5000; neighbours 12 Mg at 3.07–3.11 Å
Mg ×1 at 0.0000 0.0000 0.0000; neighbours 12 Mg at 3.07–3.25 Å
Mg ×1 at 0.5000 0.5000 0.0000; neighbours 12 Mg at 3.07–3.15 Å
Mg ×2 at 0.5000 0.0000 0.5000; neighbours 8 Mg at 3.05 Å, 2 Mo at 3.07 Å, 2 Li at 3.07 Å
Mg ×2 at 0.5000 0.0000 0.0000; neighbours 12 Mg at 3.07–3.20 Å
Mg ×8 at 0.2588 0.7412 0.7385; neighbours 10 Mg at 2.97–3.25 Å, 1 Mo at 3.00 Å, 1 Li at 3.11 Å
Mo ×1 at 0.5000 0.5000 0.5000; neighbours 12 Mg at 3.00–3.07 Å
Volume 339.4 Å³ per formula unit, formation energy 33 kcal/mol
Same arrangement of atoms: NaMg14W, CaMg14Nb, NaMg14Nb, NaMg14Mo

### SnAs2O9
Space group P2_1/c (No. 14), 48 atoms in the conventional cell
Cell: a = 8.235 Å, b = 5.538 Å, c = 18.272 Å, β = 110.68 °
Sn ×4 at 0.7552 0.2597 0.5298; neighbours 6 O at 1.97–2.29 Å
As ×4 at 0.9264 0.7352 0.5594; neighbours 4 O at 1.65–1.77 Å
As ×4 at 0.4305 0.1898 0.5968; neighbours 4 O at 1.59–1.87 Å
O ×4 at 0.0997 0.8081 0.5385; neighbours 1 As at 1.65 Å, 1 Sn at 2.05 Å
O ×4 at 0.9456 0.4696 0.6047; neighbours 1 As at 1.67 Å, 1 Sn at 2.04 Å
O ×4 at 0.8573 0.9687 0.5971; neighbours 1 As at 1.66 Å, 1 Sn at 2.02 Å
O ×4 at 0.1788 0.8567 0.7344; neighbours 1 O at 1.21 Å
O ×4 at 0.2544 0.3621 0.5217; neighbours 2 As at 1.77–1.87 Å, 1 Sn at 2.29 Å
O ×4 at 0.4277 0.9154 0.5551; neighbours 1 As at 1.70 Å, 1 Sn at 1.99 Å
O ×4 at 0.5927 0.3505 0.5828; neighbours 1 As at 1.70 Å, 1 Sn at 1.97 Å
O ×4 at 0.4021 0.2146 0.6782; neighbours 1 As at 1.59 Å
O ×4 at 0.8388 0.5602 0.7457; neighbours 1 O at 1.21 Å
Volume 194.9 Å³ per formula unit, formation energy -324 kcal/mol